KPO3 polymorphs (computed, from a machine-learned potential, ±0.8 kcal/mol)

a) P2_1/c, 79.0 Å³ per formula unit, relative energy 0.0 kcal/mol; a = 10.162 Å, b = 4.530 Å, c = 13.985 Å, β = 101.0 °
   K: 7 to 8 O at 2.66–3.00 Å
   P: 4 O at 1.48–1.62 Å
   O: 1 to 2 P at 1.48–1.62 Å, 1 to 4 K at 2.66–3.00 Å
b) Pa-3, 79.8 Å³ per formula unit, relative energy 1.2 kcal/mol; a = 15.649 Å
   K: 6 to 12 O at 2.61–3.53 Å
   P: 4 O at 1.48–1.62 Å
   O: 1 to 2 P at 1.48–1.62 Å, 1 to 4 K at 2.61–3.53 Å
c) Pnma, 78.8 Å³ per formula unit, relative energy 1.6 kcal/mol; a = 4.416 Å, b = 5.784 Å, c = 12.341 Å
   K: 8 O at 2.72–3.26 Å
   P: 4 O at 1.48–1.61 Å
   O: 1 to 2 P at 1.48–1.61 Å, 2 to 3 K at 2.72–3.26 Å
d) P-1, 86.9 Å³ per formula unit, relative energy 123.0 kcal/mol; a = 4.860 Å, b = 5.148 Å, c = 7.123 Å, α = 81.3 °, β = 80.9 °, γ = 86.6 °
   K: 7 O at 2.62–3.25 Å
   P: 3 O at 1.51–1.72 Å
   O: 1 P at 1.51–1.72 Å, 2 to 3 K at 2.62–3.25 Å, 0 to 1 O at 1.48 Å

---

K2QP (Cmcm), Q = Cu, Ag and Au (±0.05 eV per atom)

| compound | a (Å) | b (Å) | c (Å) | volume per formula unit (Å³) | Q–P distance (Å) | energy of formation (eV per formula unit) |
| --- | --- | --- | --- | --- | --- | --- |
| K2CuP | 9.735 | 7.373 | 5.714 | 102.5 | 2.25 | -1.64 |
| K2AgP | 9.715 | 7.656 | 5.898 | 109.7 | 2.45 | -1.54 |
| K2AuP | 9.676 | 7.389 | 6.050 | 108.1 | 2.40 | -1.93 |

---

Crystal structures (±0.03 eV per atom)

KMgP3O9
Space group P-6c2 (No. 188), 28 atoms in the conventional cell
Cell: a = 6.580 Å, c = 9.777 Å
K ×2 at 0.0000 0.0000 0.5000; neighbours 12 O at 2.75–3.48 Å
Mg ×2 at 0.6667 0.3333 0.5000; neighbours 6 O at 2.06 Å
P ×6 at 0.3915 0.4406 0.7500; neighbours 4 O at 1.48–1.60 Å
O ×12 at 0.4100 0.3358 0.6199; neighbours 1 P at 1.48 Å, 1 Mg at 2.06 Å, 1 K at 2.75 Å
O ×6 at 0.5724 0.8572 0.2500; neighbours 2 P at 1.59 Å, 2 K at 3.48 Å
Volume 183.3 Å³ per formula unit, formation energy -37.62 eV per formula unit
Same arrangement of atoms: KCoP3O9, BaZrSi3O9

---

KMgPO5
Space group Pmn2_1 (No. 31), 16 atoms in the conventional cell
Cell: a = 5.394 Å, b = 8.012 Å, c = 4.869 Å
K ×2 at 0.5000 0.5456 0.4857; neighbours 9 O at 2.64–3.11 Å
Mg ×2 at 0.5000 0.0065 0.6486; neighbours 6 O at 1.98–2.42 Å
P ×2 at 0.0000 0.7848 0.5864; neighbours 4 O at 1.51–1.56 Å
O ×2 at 0.0000 0.7985 0.8996; neighbours 1 P at 1.53 Å, 1 Mg at 1.98 Å, 1 K at 2.79 Å
O ×2 at 0.0000 0.6031 0.5011; neighbours 1 P at 1.51 Å, 4 K at 2.64–2.78 Å
O ×4 at 0.2254 0.8798 0.4623; neighbours 1 P at 1.56 Å, 2 Mg at 2.01–2.15 Å, 1 K at 3.06 Å
O ×2 at 0.5000 0.7852 0.9870; neighbours 1 Mg at 2.42 Å, 2 K at 3.10 Å
Volume 105.2 Å³ per formula unit, formation energy -17.30 eV per formula unit

---

KMgSbP2O8
Space group P1 (No. 1), 13 atoms in the conventional cell
Cell: a = 4.999 Å, b = 5.133 Å, c = 8.894 Å, α = 77.62 °, β = 88.02 °, γ = 61.38 °
K ×1 at 0.6703 0.8798 0.5469; neighbours 6 O at 2.66–2.96 Å
Mg ×1 at 0.3647 0.2718 0.1640; neighbours 5 O at 1.90–2.22 Å
Sb ×1 at 0.0306 0.0102 0.9544; neighbours 4 O at 2.00–2.21 Å
P ×1 at 0.6336 0.5848 0.2048; neighbours 4 O at 1.51–1.60 Å
P ×1 at 0.3367 0.4381 0.7746; neighbours 4 O at 1.48–1.61 Å
O ×1 at 0.6486 0.2999 0.3059; neighbours 1 P at 1.51 Å, 1 Mg at 2.01 Å, 1 K at 2.66 Å
O ×1 at 0.4518 0.6196 0.0513; neighbours 1 P at 1.60 Å, 1 Mg at 2.08 Å, 1 Sb at 2.13 Å
O ×1 at 0.2287 0.3894 0.6360; neighbours 1 P at 1.48 Å, 2 K at 2.71–2.75 Å
O ×1 at 0.9414 0.5537 0.1605; neighbours 1 P at 1.52 Å, 1 Mg at 1.90 Å
O ×1 at 0.1237 0.7795 0.7881; neighbours 1 P at 1.59 Å, 1 Sb at 2.00 Å, 1 K at 2.96 Å
O ×1 at 0.4473 0.8704 0.2646; neighbours 1 P at 1.51 Å, 1 Mg at 1.91 Å, 1 K at 2.80 Å
O ×1 at 0.3026 0.2248 0.9267; neighbours 1 P at 1.61 Å, 1 Sb at 2.10 Å, 1 Mg at 2.22 Å
O ×1 at 0.6699 0.3707 0.7792; neighbours 1 P at 1.53 Å, 1 Sb at 2.21 Å, 1 K at 2.96 Å
Volume 195.0 Å³ per formula unit, formation energy -31.69 eV per formula unit

---

K3AP2O8 (P2_1/m), A = La, Ce, Pr, Nd, Sm, Eu, Gd and Ho (±0.03 eV/atom)

- K3LaP2O8: a 7.442 Å, b 5.622 Å, c 9.598 Å, β 90.8 °, A–O distance 2.38 Å, energy of formation -2.929 eV/atom
- K3CeP2O8: a 7.414 Å, b 5.614 Å, c 9.551 Å, β 90.8 °, A–O distance 2.36 Å, energy of formation -2.927 eV/atom
- K3PrP2O8: a 7.400 Å, b 5.605 Å, c 9.518 Å, β 90.7 °, A–O distance 2.34 Å, energy of formation -2.917 eV/atom
- K3NdP2O8: a 7.389 Å, b 5.606 Å, c 9.487 Å, β 90.7 °, A–O distance 2.32 Å, energy of formation -2.920 eV/atom
- K3SmP2O8: a 7.366 Å, b 5.602 Å, c 9.436 Å, β 90.7 °, A–O distance 2.30 Å, energy of formation -2.919 eV/atom
- K3EuP2O8: a 7.358 Å, b 5.600 Å, c 9.417 Å, β 90.8 °, A–O distance 2.29 Å, energy of formation -2.852 eV/atom
- K3GdP2O8: a 7.348 Å, b 5.597 Å, c 9.386 Å, β 90.7 °, A–O distance 2.28 Å, energy of formation -2.920 eV/atom
- K3HoP2O8: a 7.327 Å, b 5.582 Å, c 9.313 Å, β 90.7 °, A–O distance 2.24 Å, energy of formation -2.934 eV/atom

---

Crystal structures

### KTa2PO8
Space group R3 (No. 146), 108 atoms in the conventional cell
Cell: a = 13.278 Å, c = 10.335 Å
K ×9 at 0.7500 0.0148 0.5992
Ta ×9 at 0.8566 0.8284 0.1852
Ta ×9 at 0.8307 0.8541 0.8223
P ×9 at 0.7700 0.7725 0.5001
O ×9 at 0.5235 0.5243 0.4966
O ×9 at 0.6669 0.4854 0.3346
O ×9 at 0.6544 0.7672 0.4715
O ×9 at 0.8680 0.9849 0.1984
O ×9 at 0.7573 0.6541 0.5291
O ×9 at 0.8504 0.8229 0.3829
O ×9 at 0.8255 0.8514 0.6172
O ×9 at 0.8825 0.0126 0.8005
Volume 175.3 Å³ per formula unit, formation energy -2.892 eV/atom

---

### KTbP4O12
Space group P2_1 (No. 4), 36 atoms in the conventional cell
Cell: a = 7.204 Å, b = 8.285 Å, c = 7.858 Å, β = 91.79 °
K ×2 at 0.2306 0.9386 0.7796
Tb ×2 at 0.2641 0.2503 0.2572
P ×2 at 0.5007 0.8998 0.1198
P ×2 at 0.8822 0.0046 0.0991
P ×2 at 0.0633 0.8740 0.4025
P ×2 at 0.3999 0.6675 0.4012
O ×2 at 0.8887 0.9486 0.9204
O ×2 at 0.4696 0.6962 0.5784
O ×2 at 0.9708 0.1598 0.1482
O ×2 at 0.9621 0.8639 0.2198
O ×2 at 0.6733 0.0146 0.1564
O ×2 at 0.5335 0.7977 0.9683
O ×2 at 0.5842 0.0050 0.6752
O ×2 at 0.8129 0.2163 0.6153
O ×2 at 0.4903 0.2934 0.7125
O ×2 at 0.6694 0.5010 0.8862
O ×2 at 0.8184 0.5192 0.5731
O ×2 at 0.0741 0.3460 0.4638
Volume 234.4 Å³ per formula unit, formation energy -2.781 eV/atom

---

### K3P2TeO14
Space group P1 (No. 1), 40 atoms in the conventional cell
Cell: a = 6.147 Å, b = 7.084 Å, c = 15.526 Å, α = 81.50 °, β = 83.50 °, γ = 72.94 °
K ×1 at 0.1960 0.1384 0.4147
K ×1 at 0.7878 0.8581 0.5830
K ×1 at 0.7924 0.8746 0.0726
K ×1 at 0.2199 0.1252 0.9254
K ×1 at 0.3488 0.5044 0.7511
K ×1 at 0.6323 0.4871 0.2469
Te ×1 at 0.5523 0.4910 0.9817
Te ×1 at 0.5022 0.5161 0.5021
P ×1 at 0.7959 0.9719 0.8202
P ×1 at 0.2030 0.0291 0.1806
P ×1 at 0.1266 0.0854 0.6866
P ×1 at 0.8634 0.9144 0.3109
O ×1 at 0.6521 0.4896 0.6050
O ×1 at 0.3592 0.4748 0.4041
O ×1 at 0.4698 0.7899 0.4712
O ×1 at 0.5192 0.2348 0.5093
O ×1 at 0.2477 0.6137 0.5777
O ×1 at 0.7567 0.4109 0.4233
O ×1 at 0.2844 0.4961 0.9328
O ×1 at 0.7428 0.4987 0.0665
O ×1 at 0.7631 0.4506 0.8759
O ×1 at 0.2141 0.5437 0.1299
O ×1 at 0.4764 0.7573 0.9948
O ×1 at 0.5308 0.2361 0.0125
O ×1 at 0.7096 0.7724 0.8168
O ×1 at 0.3065 0.2129 0.1921
O ×1 at 0.9286 0.9415 0.8970
O ×1 at 0.0733 0.0765 0.1021
O ×1 at 0.5882 0.1369 0.8045
O ×1 at 0.4002 0.8528 0.1952
O ×1 at 0.9676 0.9469 0.7326
O ×1 at 0.0238 0.0526 0.2664
O ×1 at 0.3656 0.9401 0.6735
O ×1 at 0.6270 0.0625 0.3254
O ×1 at 0.1016 0.2498 0.7383
O ×1 at 0.8861 0.7529 0.2576
O ×1 at 0.0720 0.1262 0.5910
O ×1 at 0.9182 0.8675 0.4065
O ×1 at 0.8751 0.6009 0.8614
O ×1 at 0.1199 0.4160 0.1608
Volume 318.8 Å³ per formula unit, formation energy -1.241 eV/atom

---

Lowest-energy products of mixtures of solids, 0 K

3 K2S + 2 Ac = 6 K + Ac2S3
Formation energies (kcal/mol): K2S -86.7; Ac 0.0; K 0.0; Ac2S3 -286.7.
ΔE = 6×(0.0) + 1×(-286.7) − 3×(-86.7) − 2×(0.0) ≈ -27 ± 20 kcal/mol

Ga2Se3 + PdSe2: no products of lower energy found

PdF2 + 2 Na = Pd + 2 NaF
Formation energies (kcal/mol): PdF2 -86.2; Na 0.0; Pd 0.0; NaF -137.7.
ΔE = 1×(0.0) + 2×(-137.7) − 1×(-86.2) − 2×(0.0) ≈ -189 ± 2 kcal/mol

SiSe2 + 4 K = Si + 2 K2Se
Formation energies (kcal/mol): SiSe2 -36.2; K 0.0; Si 0.0; K2Se -88.6.
ΔE = 1×(0.0) + 2×(-88.6) − 1×(-36.2) − 4×(0.0) ≈ -141 ± 6 kcal/mol

WSe2 + 2 Mg = W + 2 MgSe
Formation energies (kcal/mol): WSe2 -44; Mg 0; W 0; MgSe -70.
ΔE = 1×(0) + 2×(-70) − 1×(-44) − 2×(0) = -96 ± 4 kcal/mol

Sc2O3 + Sm: no products of lower energy found

Y2Te3 + EuTe: no products of lower energy found

4 NbCl5 + 5 Th = 4 Nb + 5 ThCl4
Formation energies (kcal/mol): NbCl5 -193.54; Th 0.00; Nb 0.00; ThCl4 -287.14.
ΔE = 4×(0.00) + 5×(-287.14) − 4×(-193.54) − 5×(0.00) ≈ -662 ± 13 kcal/mol

PCl3 + KCl: no products of lower energy found

ThF4 + PdF4: no products of lower energy found

---

Crystal structures (±1.2 kcal/mol per atom)

### KS
Space group P4/mmm (No. 123), 2 atoms in the conventional cell
Cell: a = 4.113 Å, c = 2.777 Å
K ×1 at 0.0000 0.0000 0.0000
S ×1 at 0.5000 0.5000 0.5000
Volume 47.0 Å³ per formula unit, formation energy -36 kcal/mol
Same arrangement of atoms: NaS

---

### CuH14C3N6S3ClO
Space group P2/c (No. 13), 116 atoms in the conventional cell
Cell: a = 11.698 Å, b = 8.212 Å, c = 13.513 Å, β = 97.84 °
Cu ×4 at 0.1120 0.6052 0.7222
H ×4 at 0.3253 0.5652 0.8189
H ×4 at 0.4371 0.4370 0.8723
H ×4 at 0.3089 0.0775 0.7780
H ×4 at 0.4279 0.1701 0.8494
H ×4 at 0.9858 0.0795 0.6081
H ×4 at 0.0807 0.9221 0.6549
H ×4 at 0.7575 0.8206 0.5214
H ×4 at 0.8088 0.0214 0.5318
H ×4 at 0.3828 0.0084 0.6227
H ×4 at 0.4503 0.8681 0.5524
H ×4 at 0.2989 0.5300 0.6223
H ×4 at 0.3951 0.6024 0.5455
H ×4 at 0.0887 0.3258 0.9867
H ×4 at 0.1266 0.3118 0.8818
C ×4 at 0.3047 0.3250 0.7861
C ×4 at 0.9225 0.8504 0.5905
C ×4 at 0.3344 0.7716 0.6354
S ×4 at 0.1729 0.3415 0.7126
S ×4 at 0.9464 0.6434 0.6094
S ×4 at 0.2515 0.8084 0.7290
N ×4 at 0.3604 0.4528 0.8284
N ×4 at 0.3537 0.1791 0.8011
N ×4 at 0.0026 0.9593 0.6211
N ×4 at 0.8220 0.9006 0.5432
N ×4 at 0.3918 0.8930 0.5997
N ×4 at 0.3453 0.6234 0.5997
Cl ×4 at 0.4304 0.2724 0.5302
O ×4 at 0.1169 0.2497 0.9410
Volume 321.5 Å³ per formula unit, formation energy -233 kcal/mol

---

### Li2SnP4O12
Space group P2_1/c (No. 14), 76 atoms in the conventional cell
Cell: a = 9.421 Å, b = 10.098 Å, c = 9.666 Å, β = 90.98 °
Li ×4 at 0.6086 0.1755 0.4795
Li ×4 at 0.8797 0.1737 0.4924
Sn ×4 at 0.2402 0.1960 0.4597
P ×4 at 0.5412 0.6124 0.3098
P ×4 at 0.7756 0.4141 0.3086
P ×4 at 0.0078 0.6051 0.3104
P ×4 at 0.2754 0.4766 0.2542
O ×4 at 0.7490 0.2981 0.3977
O ×4 at 0.5218 0.7250 0.4055
O ×4 at 0.9783 0.7126 0.4099
O ×4 at 0.7198 0.0225 0.3915
O ×4 at 0.6794 0.5362 0.3621
O ×4 at 0.0180 0.1277 0.3410
O ×4 at 0.9280 0.4722 0.3534
O ×4 at 0.4496 0.1371 0.3422
O ×4 at 0.2372 0.9025 0.3441
O ×4 at 0.1692 0.5657 0.3394
O ×4 at 0.4204 0.5042 0.3349
O ×4 at 0.2388 0.3350 0.2775
Volume 229.8 Å³ per formula unit, formation energy -1052 kcal/mol